## Mixtures of solids and their lowest-energy products at 0 K (calculated, machine-learned potential)

4 HgTe + 3 Pt → PtHg4 + 2 PtTe2   -1.48 ± 0.4 eV
Dy2O3 + Pb: no products of lower energy found
RuTe2 + U → Ru + UTe2   -1.91 ± 0.15 eV
DyCl3 + Ru: no products of lower energy found

4 HgTe + 7 Ni ⟶ NiHg4 + 2 Ni3Te2   -129 ± 60 kJ/mol
WO3 + MnO ⟶ MnWO4   -82 ± 10 kJ/mol
ZnBr2 + Ga: no products of lower energy found
CCl4 + BiCl3: no products of lower energy found
2 EuCl3 + 3 Ba ⟶ 2 Eu + 3 BaCl2   -738 ± 20 kJ/mol
3 SbF5 + 5 La ⟶ 3 Sb + 5 LaF3   -4582 ± 40 kJ/mol
2 FeS + Cu ⟶ Fe + CuFeS2   -2 ± 16 kJ/mol
CdF2 + IrF4: no products of lower energy found
LaCl3 + Ti: no products of lower energy found
US3 + Ir2S3 ⟶ 2 IrS2 + US2   -29 ± 20 kJ/mol

## ZnHgTe2 polymorphs (±0.6 kcal/mol)

a) P-4m2, 123.1 Å³ per formula unit, energy above the lowest 0.0 kcal/mol
   Zn: 4 Te at 2.65 Å
   Hg: 4 Te at 2.78 Å
   Te: 2 Zn at 2.65 Å, 2 Hg at 2.78 Å
b) R3m, 123.4 Å³ per formula unit, energy above the lowest 0.7 kcal/mol
   Zn: 4 Te at 2.63–2.68 Å
   Hg: 4 Te at 2.77 Å
   Te: 3 Zn at 2.68 Å, 1 Hg at 2.78 Å
   Te: 1 Zn at 2.63 Å, 3 Hg at 2.77 Å

## Mixtures of solids and their lowest-energy products at 0 K

HgTe + Cr2Te3: no products of lower energy found
BiF3 + NiF2: no products of lower energy found

## HgGa2Te4 polymorphs (±7 meV/atom)

1) I-42m, 215.7 Å³ per formula unit, relative energy 11 meV/atom
   Ga: 4 Te at 2.64 Å
   Hg: 4 Te at 2.79 Å
   Te: 2 Ga at 2.64 Å, 1 Hg at 2.79 Å
2) P1, 216.8 Å³ per formula unit, relative energy 33 meV/atom
   Ga: 4 Te at 2.53–2.77 Å
   Hg: 4 Te at 2.68–3.04 Å
   Te: 1 to 3 Ga at 2.53–2.77 Å, 1 Hg at 2.68–3.04 Å
3) I-4, 217.4 Å³ per formula unit, relative energy 0 meV/atom
   Ga: 4 Te at 2.62 Å
   Hg: 4 Te at 2.80 Å
   Te: 2 Ga at 2.62 Å, 1 Hg at 2.80 Å

## Mixtures of solids and their lowest-energy products at 0 K

HgTe + Gd2Te3: no products of lower energy found
6 NiS + Os = 2 Ni3S2 + OsS2   -8 ± 10 kcal/mol
PCl3 + WCl4: no products of lower energy found
CoI2 + Ni = Co + NiI2   -3 ± 1.8 kcal/mol
Rh2Se3 + 2 P2Se5 = 9 Se + 2 PSe + 2 RhPSe   -40 ± 17 kcal/mol
MoSe2 + PbSe: no products of lower energy found
LuBr3 + BaBr2: no products of lower energy found
3 P2S5 + 10 In = 6 P + 5 In2S3   -330 ± 20 kcal/mol